# Polymorphs of MnRh2Tl (computed, ±3 kJ/mol)

A) P4/mmm, 62.1 Å³ per formula unit, energy above the lowest 12.4 kJ/mol
   Mn: 8 Rh at 2.67 Å, 2 Tl at 3.12 Å, 4 Mn at 3.15 Å
   Tl: 8 Rh at 2.78 Å, 2 Mn at 3.12 Å, 4 Tl at 3.15 Å
   Rh: 4 Mn at 2.67 Å, 4 Tl at 2.78 Å, 6 Rh at 2.93–3.32 Å
B) Fm-3m, 62.2 Å³ per formula unit, energy above the lowest 0.0 kJ/mol
   Mn: 8 Rh at 2.72 Å, 6 Tl at 3.14 Å
   Tl: 8 Rh at 2.72 Å, 6 Mn at 3.14 Å
   Rh: 4 Tl at 2.72 Å, 4 Mn at 2.72 Å, 6 Rh at 3.14 Å

* * *

# Polymorphs of MnRhSb (±1.9 kJ/mol)

A) F-43m, 56.8 Å³ per formula unit, relative energy 91.1 kJ/mol
   Mn: 4 Sb at 2.64 Å, 6 Rh at 3.05 Å
   Sb: 4 Rh at 2.64 Å, 4 Mn at 2.64 Å
   Rh: 4 Sb at 2.64 Å, 6 Mn at 3.05 Å

B) F-43m, 56.1 Å³ per formula unit, relative energy 0.0 kJ/mol
   Mn: 4 Rh at 2.63 Å, 6 Sb at 3.04 Å
   Sb: 4 Rh at 2.63 Å, 6 Mn at 3.04 Å
   Rh: 4 Sb at 2.63 Å, 4 Mn at 2.63 Å

C) F-43m, 53.6 Å³ per formula unit, relative energy 106.3 kJ/mol
   Mn: 4 Rh at 2.59 Å, 4 Sb at 2.59 Å
   Sb: 4 Mn at 2.59 Å, 6 Rh at 2.99 Å
   Rh: 4 Mn at 2.59 Å, 6 Sb at 2.99 Å

* * *

# Polymorphs of MnS2

a) Fd-3m, 53.5 Å³ per formula unit, relative energy 0.0 kJ/mol; a = 9.497 Å; origin choice 2
   Mn (0.750, 0.250, 0.500): 6 S at 2.34 Å
   S (0.247, 0.747, 0.747): 3 Mn at 2.34 Å
b) Pa-3, 42.2 Å³ per formula unit, relative energy 30.8 kJ/mol; a = 5.526 Å
   Mn (0.000, 0.000, 0.500): 6 S at 2.31 Å
   S (0.615, 0.385, 0.885): 1 S at 2.21 Å, 3 Mn at 2.31 Å
c) R-3m, 59.2 Å³ per formula unit, relative energy 5.9 kJ/mol; a = 3.333 Å, c = 18.477 Å
   Mn (0.667, 0.333, 0.333): 6 S at 2.34 Å
   S (0.000, 0.000, 0.405): 3 Mn at 2.34 Å
d) P2_1/c, 52.7 Å³ per formula unit, relative energy 12.2 kJ/mol; a = 6.375 Å, b = 4.890 Å, c = 7.041 Å, β = 106.0 °
   Mn (0.335, 0.246, 0.333): 6 S at 2.42–2.49 Å
   S (0.950, 0.701, 0.989): 1 S at 2.06 Å, 2 Mn at 2.49 Å
   S (0.394, 0.754, 0.849): 4 Mn at 2.42–2.47 Å
e) I-4, 63.2 Å³ per formula unit, relative energy 120.2 kJ/mol; a = 5.207 Å, c = 9.332 Å
   Mn (0.000, 0.000, 0.500): 4 S at 2.10 Å
   Mn (0.500, 0.000, 0.750): 4 S at 2.34 Å
   S (0.738, 0.216, 0.378): 2 Mn at 2.10–2.34 Å
f) Pnnm, 42.3 Å³ per formula unit, relative energy 13.5 kJ/mol; a = 4.646 Å, b = 5.552 Å, c = 3.277 Å
   Mn (0.500, 0.000, 0.500): 6 S at 2.26–2.28 Å
   S (0.693, 0.627, 0.500): 3 Mn at 2.26–2.28 Å, 1 S at 2.28 Å